Bond lengths by coordination number (calculated, from a machine-learned potential)

| bond | neighbours | average length, median (Å) | average length, middle 80% (Å) | crystals | example |
| --- | --- | --- | --- | --- | --- |
| Li(I)–Se | 6 | 2.85 | 2.81–2.90 | 5 | LiYSe2 |
| Na(I)–Se | 6 | 3.03 | 3.00–3.10 | 11 | NaGdSe2 |
| K(I)–Se | 6 | 3.44 | 3.34–3.57 | 5 | K2Ag4Se3 |
| Rb(I)–Se | 6 | 3.43 | 3.37–3.65 | 6 | RbLaSe2 |


Lowest-energy products of mixtures of solids, 0 K

Li2Se + In: no products of lower energy found
NiTe + 2 Rb ⟶ Ni + Rb2Te   -2.95 ± 0.15 eV


Reaction energies between solids at 0 K

Li2Se + BeCl2 ⟶ 2 LiCl + BeSe
Formation energies (eV): Li2Se -4.3602; BeCl2 -5.1908; LiCl -4.2497; BeSe -2.1063.
ΔE = 2×(-4.2497) + 1×(-2.1063) − 1×(-4.3602) − 1×(-5.1908) ≈ -1.05 ± 0.18 eV

Cs2S + ZnCl2 ⟶ 2 CsCl + ZnS
Formation energies (eV): Cs2S -3.74; ZnCl2 -4.35; CsCl -4.60; ZnS -2.09.
ΔE = 2×(-4.60) + 1×(-2.09) − 1×(-3.74) − 1×(-4.35) = -3.20 ± 0.14 eV

Cs2Te + 2 AgI ⟶ 2 CsI + Ag2Te
Formation energies (eV): Cs2Te -3.67; AgI -0.65; CsI -3.61; Ag2Te -0.34.
ΔE = 2×(-3.61) + 1×(-0.34) − 1×(-3.67) − 2×(-0.65) = -2.59 ± 0.2 eV

BaCl2 + ZnBr2 ⟶ BaBr2 + ZnCl2
Formation energies (eV): BaCl2 -8.97; ZnBr2 -3.32; BaBr2 -7.75; ZnCl2 -4.35.
ΔE = 1×(-7.75) + 1×(-4.35) − 1×(-8.97) − 1×(-3.32) = 0.19 ± 0.04 eV

3 SrO + 2 NdBr3 ⟶ 3 SrBr2 + Nd2O3
Formation energies (eV): SrO -6.15; NdBr3 -8.72; SrBr2 -7.36; Nd2O3 -18.72.
ΔE = 3×(-7.36) + 1×(-18.72) − 3×(-6.15) − 2×(-8.72) = -4.91 ± 0.2 eV

K2S + SrI2 ⟶ 2 KI + SrS
Formation energies (eV): K2S -3.761; SrI2 -5.885; KI -3.407; SrS -4.971.
ΔE = 2×(-3.407) + 1×(-4.971) − 1×(-3.761) − 1×(-5.885) ≈ -2.14 ± 0.14 eV


2 Li2Se + HfTe2 → 2 Li2Te + HfSe2   −0.12 ± 0.3 eV
3 SrO + 2 GaBr3 → 3 SrBr2 + Ga2O3   −7.28 ± 0.2 eV
2 Li2S + HfI4 → 4 LiI + HfS2   −2.21 ± 0.3 eV
2 Sc2Se3 + Zr3N4 → 4 ScN + 3 ZrSe2   0.71 ± 0.6 eV
2 LiBr + BaS → Li2S + BaBr2   −0.33 ± 0.14 eV
4 AgF + ZrSe2 → 2 Ag2Se + ZrF4   −7.72 ± 0.3 eV
6 RbBr + Y2Se3 → 3 Rb2Se + 2 YBr3   6.61 ± 0.5 eV
GaCl3 + YI3 → GaI3 + YCl3   −0.92 ± 0.06 eV


2 Li2Se + ZrS2 → 2 Li2S + ZrSe2
Formation energies (kcal/mol): Li2Se -100.5; ZrS2 -120.6; Li2S -106.9; ZrSe2 -105.2.
ΔE = 2×(-106.9) + 1×(-105.2) − 2×(-100.5) − 1×(-120.6) ≈ 3 ± 6 kcal/mol

Ga2Se3 + 2 YN → 2 GaN + Y2Se3
Formation energies (kcal/mol): Ga2Se3 -86; YN -89; GaN -32; Y2Se3 -253.
ΔE = 2×(-32) + 1×(-253) − 1×(-86) − 2×(-89) = -53 ± 7 kcal/mol

Ga2O3 + Lu2S3 → Ga2S3 + Lu2O3
Formation energies (kcal/mol): Ga2O3 -262.6; Lu2S3 -269.6; Ga2S3 -100.0; Lu2O3 -458.3.
ΔE = 1×(-100.0) + 1×(-458.3) − 1×(-262.6) − 1×(-269.6) ≈ -26 ± 5 kcal/mol

2 RbBr + MgCl2 → 2 RbCl + MgBr2
Formation energies (kcal/mol): RbBr -92.9; MgCl2 -153.8; RbCl -104.2; MgBr2 -122.4.
ΔE = 2×(-104.2) + 1×(-122.4) − 2×(-92.9) − 1×(-153.8) ≈ 9 ± 1.2 kcal/mol


3 Li2Se + 2 ScN → 2 Li3N + Sc2Se3   8.30 ± 0.4 eV
2 NaBr + Rb2Te → Na2Te + 2 RbBr   -0.51 ± 0.2 eV
3 CaTe + 2 GaI3 → 3 CaI2 + Ga2Te3   -2.73 ± 0.4 eV
Al2Se3 + 2 LaF3 → 2 AlF3 + La2Se3   -1.90 ± 0.4 eV
3 SrI2 + 2 YBr3 → 3 SrBr2 + 2 YI3   -0.22 ± 0.12 eV
BeI2 + BaSe → BeSe + BaI2   -1.47 ± 0.15 eV
Li2Te + 2 RbF → 2 LiF + Rb2Te   -1.21 ± 0.2 eV
3 KF + YCl3 → 3 KCl + YF3   -3.35 ± 0.07 eV